Crystal structures (computed, ±0.03 eV per atom)

TaF5
Space group P1 (No. 1), 6 atoms in the conventional cell
Cell: a = 4.061 Å, b = 5.191 Å, c = 5.480 Å, α = 111.31 °, β = 90.60 °, γ = 112.89 °
Ta ×1 at 0.0814 0.9167 0.9167
F ×1 at 0.5839 0.9177 0.9179
F ×1 at 0.3156 0.2139 0.2517
F ×1 at 0.8612 0.6285 0.0578
F ×1 at 0.1432 0.2032 0.7738
F ×1 at 0.0147 0.6200 0.5821
Volume 97.6 Å³ per formula unit, formation energy -19.44 eV per formula unit

TbF3
Space group Pnma (No. 62), 16 atoms in the conventional cell
Cell: a = 6.473 Å, b = 6.903 Å, c = 4.349 Å
Tb ×4 at 0.1321 0.7500 0.4366
F ×8 at 0.6651 0.4359 0.8860
F ×4 at 0.0203 0.2500 0.0820
Volume 48.6 Å³ per formula unit, formation energy -17.60 eV per formula unit

Tb4F15
Space group R-3c (No. 167), 114 atoms in the conventional cell
Cell: a = 12.587 Å, c = 11.472 Å
Tb ×6 at 0.0000 0.0000 0.2500
Tb ×18 at 0.3333 0.2389 0.4167
F ×18 at 0.9524 0.6190 0.5833
F ×36 at 0.8102 0.7204 0.5397
F ×36 at 0.0804 0.1548 0.6436
Volume 262.3 Å³ per formula unit, formation energy -73.19 eV per formula unit

TbZrF7
Space group P2_1 (No. 4), 18 atoms in the conventional cell
Cell: a = 6.070 Å, b = 5.752 Å, c = 8.226 Å, β = 102.86 °
Tb ×2 at 0.3455 0.8015 0.8127
Zr ×2 at 0.1865 0.7928 0.2750
F ×2 at 0.5473 0.6061 0.0223
F ×2 at 0.0576 0.0553 0.7326
F ×2 at 0.0607 0.5323 0.7443
F ×2 at 0.5639 0.5256 0.7099
F ×2 at 0.2363 0.8001 0.5233
F ×2 at 0.1394 0.7896 0.0263
F ×2 at 0.6022 0.0202 0.7095
Volume 140.0 Å³ per formula unit, formation energy -37.31 eV per formula unit